# Crystal structures (calculated, machine-learned potential, ±0.05 eV/atom)

### LiMn2P3O12
Space group P-1 (No. 2), 36 atoms in the conventional cell
Cell: a = 7.981 Å, b = 8.066 Å, c = 8.526 Å, α = 90.51 °, β = 117.67 °, γ = 119.62 °
Li ×2 at 0.8254 0.0640 0.1201; neighbours 5 O at 1.88–2.37 Å
Mn ×2 at 0.7046 0.3546 0.0536; neighbours 6 O at 1.83–1.95 Å
Mn ×2 at 0.7136 0.8547 0.5752; neighbours 6 O at 1.84–1.91 Å
P ×2 at 0.4964 0.9652 0.7474; neighbours 4 O at 1.51–1.56 Å
P ×2 at 0.7811 0.5298 0.7511; neighbours 4 O at 1.51–1.54 Å
P ×2 at 0.2139 0.2514 0.7488; neighbours 4 O at 1.52–1.56 Å
O ×2 at 0.1440 0.2573 0.2601; neighbours 1 P at 1.54 Å, 1 Li at 1.88 Å, 1 Mn at 1.91 Å
O ×2 at 0.3843 0.2124 0.9025; neighbours 1 P at 1.56 Å, 1 Mn at 1.88 Å, 1 Li at 1.95 Å
O ×2 at 0.6938 0.1645 0.9112; neighbours 1 P at 1.56 Å, 1 Mn at 1.89 Å, 1 Li at 2.02 Å
O ×2 at 0.3226 0.8269 0.7966; neighbours 1 P at 1.54 Å, 1 Mn at 1.95 Å, 1 Li at 2.11 Å
O ×2 at 0.2755 0.4869 0.0976; neighbours 1 P at 1.54 Å, 1 Mn at 1.83 Å
O ×2 at 0.3805 0.1251 0.2651; neighbours 1 P at 1.52 Å, 1 Mn at 1.87 Å
O ×2 at 0.6282 0.0015 0.4332; neighbours 1 P at 1.51 Å, 1 Mn at 1.84 Å
O ×2 at 0.0245 0.4941 0.2006; neighbours 1 P at 1.52 Å, 1 Mn at 1.88 Å
O ×2 at 0.7145 0.5331 0.2041; neighbours 1 P at 1.52 Å, 1 Mn at 1.87 Å
O ×2 at 0.1852 0.1986 0.5627; neighbours 1 P at 1.52 Å, 1 Mn at 1.85 Å
O ×2 at 0.9934 0.1009 0.7402; neighbours 1 P at 1.53 Å, 1 Mn at 1.89 Å, 1 Li at 2.37 Å
O ×2 at 0.5737 0.3795 0.5636; neighbours 1 P at 1.51 Å, 1 Mn at 1.84 Å
Volume 200.9 Å³ per formula unit, formation energy -2.248 eV/atom

---

### La2Rh2In
Space group P4/mbm (No. 127), 10 atoms in the conventional cell
Cell: a = 7.553 Å, c = 4.019 Å
La ×4 at 0.6717 0.8283 0.5000; neighbours 6 Rh at 2.89–3.07 Å, 4 In at 3.45 Å, 7 La at 3.67–4.02 Å
In ×2 at 0.5000 0.5000 0.0000; neighbours 4 Rh at 2.95 Å, 8 La at 3.45 Å
Rh ×4 at 0.6337 0.1337 0.0000; neighbours 1 Rh at 2.86 Å, 6 La at 2.89–3.07 Å, 2 In at 2.95 Å
Volume 114.6 Å³ per formula unit, formation energy -0.694 eV/atom

---

# Crystal structures (±1.2 kcal/mol per atom)

Li10SnP2Se12
Space group P4_2mc (No. 105), 50 atoms in the conventional cell
Cell: a = 9.157 Å, c = 13.249 Å
Li ×8 at 0.2277 0.2726 0.2952; neighbours 4 Se at 2.52–2.90 Å
Li ×2 at 0.0000 0.0000 0.9416; neighbours 6 Se at 2.71–2.83 Å
Li ×2 at 0.5000 0.5000 0.5451; neighbours 6 Se at 2.78–2.90 Å
Li ×8 at 0.2564 0.7223 0.0386; neighbours 5 Se at 2.50–3.09 Å
Sn ×2 at 0.5000 0.5000 0.7994; neighbours 4 Se at 2.50–2.52 Å
P ×2 at 0.0000 0.0000 0.6846; neighbours 4 Se at 2.19–2.21 Å
P ×2 at 0.0000 0.5000 0.5040; neighbours 4 Se at 2.19 Å
Se ×4 at 0.0000 0.6986 0.4102; neighbours 1 P at 2.20 Å, 5 Li at 2.60–3.09 Å
Se ×4 at 0.5000 0.1941 0.1008; neighbours 1 P at 2.19 Å, 3 Li at 2.50–2.90 Å
Se ×4 at 0.0000 0.7990 0.0921; neighbours 1 P at 2.21 Å, 3 Li at 2.55–2.71 Å
Se ×4 at 0.5000 0.2724 0.4062; neighbours 1 Sn at 2.52 Å, 5 Li at 2.69–2.90 Å
Se ×4 at 0.0000 0.1978 0.7776; neighbours 1 P at 2.19 Å, 3 Li at 2.52–2.83 Å
Se ×4 at 0.5000 0.7250 0.6920; neighbours 1 Sn at 2.50 Å, 5 Li at 2.53–2.88 Å
Volume 555.5 Å³ per formula unit, formation energy -552 kcal/mol

---

LiNi2P2O8
Space group Pc (No. 7), 52 atoms in the conventional cell
Cell: a = 8.537 Å, b = 4.925 Å, c = 15.818 Å, β = 101.66 °
Li ×2 at 0.0023 0.3712 0.7528; neighbours 4 O at 1.86–2.01 Å
Li ×2 at 0.6070 0.8380 0.5081; neighbours 4 O at 1.88–2.01 Å
Ni ×2 at 0.3761 0.3539 0.8657; neighbours 4 O at 1.92–1.99 Å
Ni ×2 at 0.4712 0.1911 0.6341; neighbours 4 O at 1.80–1.87 Å
Ni ×2 at 0.8833 0.7328 0.8875; neighbours 4 O at 1.79–1.87 Å
Ni ×2 at 0.9805 0.8743 0.6135; neighbours 4 O at 1.91–2.01 Å
P ×2 at 0.1747 0.8578 0.8103; neighbours 4 O at 1.51–1.57 Å
P ×2 at 0.2925 0.6900 0.5605; neighbours 4 O at 1.50–1.56 Å
P ×2 at 0.6910 0.2319 0.8211; neighbours 4 O at 1.52–1.55 Å
P ×2 at 0.7856 0.3305 0.5734; neighbours 4 O at 1.52–1.55 Å
O ×2 at 0.0895 0.8023 0.8880; neighbours 1 P at 1.57 Å, 1 Ni at 1.79 Å
O ×2 at 0.0687 0.7325 0.7301; neighbours 1 P at 1.53 Å, 1 Li at 1.92 Å, 1 Ni at 1.97 Å
O ×2 at 0.1193 0.7716 0.5385; neighbours 1 P at 1.50 Å, 1 Ni at 1.91 Å
O ×2 at 0.1893 0.1655 0.7989; neighbours 1 P at 1.53 Å, 1 Li at 1.91 Å, 1 Ni at 1.96 Å
O ×2 at 0.3808 0.2729 0.9869; neighbours 1 P at 1.52 Å, 1 Ni at 1.95 Å, 1 Li at 1.97 Å
O ×2 at 0.2962 0.3901 0.5916; neighbours 1 P at 1.55 Å, 1 Ni at 1.80 Å
O ×2 at 0.3384 0.7289 0.8351; neighbours 1 P at 1.51 Å, 1 Ni at 1.92 Å
O ×2 at 0.3915 0.8499 0.6386; neighbours 1 P at 1.56 Å, 1 Ni at 1.82 Å
O ×2 at 0.6104 0.2887 0.8965; neighbours 1 P at 1.52 Å, 1 Li at 1.88 Å, 1 Ni at 1.99 Å
O ×2 at 0.5738 0.3183 0.7391; neighbours 1 P at 1.53 Å, 1 Ni at 1.82 Å
O ×2 at 0.6129 0.2140 0.5582; neighbours 1 P at 1.55 Å, 1 Ni at 1.87 Å, 1 Li at 2.01 Å
O ×2 at 0.7333 0.9308 0.8138; neighbours 1 P at 1.54 Å, 1 Ni at 1.83 Å
O ×2 at 0.8565 0.7894 0.9988; neighbours 1 P at 1.55 Å, 1 Ni at 1.84 Å
O ×2 at 0.7859 0.6383 0.5773; neighbours 1 P at 1.52 Å, 1 Li at 1.96 Å, 1 Ni at 2.01 Å
O ×2 at 0.8493 0.3940 0.8336; neighbours 1 P at 1.55 Å, 1 Ni at 1.87 Å, 1 Li at 2.01 Å
O ×2 at 0.8859 0.2028 0.6545; neighbours 1 P at 1.53 Å, 1 Li at 1.86 Å, 1 Ni at 1.98 Å
Volume 162.8 Å³ per formula unit, formation energy -596 kcal/mol

---

SrI2O7
Space group P-1 (No. 2), 20 atoms in the conventional cell
Cell: a = 7.228 Å, b = 7.439 Å, c = 7.573 Å, α = 111.22 °, β = 100.42 °, γ = 115.72 °
Sr ×2 at 0.8445 0.0846 0.2431; neighbours 11 O at 2.57–3.19 Å
I ×2 at 0.7186 0.0439 0.7012; neighbours 3 O at 1.80 Å
I ×2 at 0.3473 0.5140 0.7928; neighbours 3 O at 1.80 Å
O ×2 at 0.8038 0.9419 0.8622; neighbours 1 I at 1.80 Å, 2 Sr at 2.60–2.86 Å
O ×2 at 0.0792 0.4215 0.6176; neighbours 1 I at 1.80 Å, 2 Sr at 2.57–3.19 Å
O ×2 at 0.7808 0.9049 0.4918; neighbours 1 I at 1.81 Å, 2 Sr at 2.67–3.02 Å
O ×2 at 0.4022 0.7802 0.9906; neighbours 1 I at 1.81 Å, 2 Sr at 2.72–3.00 Å
O ×2 at 0.4174 0.8440 0.5901; neighbours 1 I at 1.81 Å, 1 Sr at 2.59 Å
O ×2 at 0.2555 0.3358 0.9103; neighbours 1 I at 1.81 Å, 1 Sr at 2.60 Å
O ×2 at 0.1328 0.4572 0.2246; neighbours 1 Sr at 2.72 Å
Volume 156.5 Å³ per formula unit, formation energy -189 kcal/mol

---

Mg2CdGa
Space group I-4m2 (No. 119), 8 atoms in the conventional cell
Cell: a = 4.262 Å, c = 8.877 Å
Mg ×2 at 0.0000 0.0000 0.5000; neighbours 4 Cd at 3.01 Å, 4 Ga at 3.08 Å, 4 Mg at 3.08 Å
Mg ×2 at 0.0000 0.5000 0.2500; neighbours 4 Ga at 3.01 Å, 4 Mg at 3.08 Å, 4 Cd at 3.08 Å
Cd ×2 at 0.5000 0.5000 0.5000; neighbours 8 Mg at 3.01–3.08 Å, 4 Ga at 3.08 Å
Ga ×2 at 0.5000 0.0000 0.2500; neighbours 8 Mg at 3.01–3.08 Å, 4 Cd at 3.08 Å
Volume 80.6 Å³ per formula unit, formation energy -6 kcal/mol

---

SrEuCrSnO6
Space group F-43m (No. 216), 40 atoms in the conventional cell
Cell: a = 7.846 Å
Sr ×4 at 0.7500 0.2500 0.7500; neighbours 12 O at 2.77 Å
Eu ×4 at 0.2500 0.7500 0.2500; neighbours 12 O at 2.77 Å
Cr ×4 at 0.0000 0.0000 0.0000; neighbours 6 O at 1.93 Å
Sn ×4 at 0.0000 0.0000 0.5000; neighbours 6 O at 1.99 Å
O ×24 at 0.7459 0.0000 0.5000; neighbours 1 Cr at 1.93 Å, 1 Sn at 1.99 Å, 2 Sr at 2.77 Å, 2 Eu at 2.77 Å
Volume 120.7 Å³ per formula unit, formation energy -607 kcal/mol

---

TbWFe11
Space group Imm2 (No. 44), 26 atoms in the conventional cell
Cell: a = 4.731 Å, b = 8.453 Å, c = 8.555 Å
Tb ×2 at 0.5000 0.0000 0.4943; neighbours 19 Fe at 3.00–3.26 Å, 1 W at 3.18 Å, 2 Tb at 4.73 Å
Fe ×2 at 0.0000 0.0000 0.2692; neighbours 10 Fe at 2.43–2.71 Å, 2 Tb at 3.05 Å
Fe ×2 at 0.0000 0.0000 0.7281; neighbours 8 Fe at 2.43–2.67 Å, 2 W at 2.64 Å, 2 Tb at 3.10 Å
Fe ×4 at 0.5000 0.7174 0.0012; neighbours 9 Fe at 2.44–2.71 Å, 1 W at 2.65 Å, 2 Tb at 3.00 Å
Fe ×8 at 0.7493 0.7506 0.2489; neighbours 9 Fe at 2.36–2.62 Å, 1 W at 2.63 Å, 2 Tb at 3.20–3.26 Å
Fe ×2 at 0.5000 0.0000 0.1431; neighbours 1 W at 2.37 Å, 12 Fe at 2.58–2.92 Å, 1 Tb at 3.00 Å
Fe ×4 at 0.0000 0.1427 0.0006; neighbours 11 Fe at 2.41–2.92 Å, 2 W at 2.90 Å, 1 Tb at 3.02 Å
W ×2 at 0.5000 0.0000 0.8658; neighbours 13 Fe at 2.37–2.90 Å, 1 Tb at 3.18 Å
Volume 171.1 Å³ per formula unit, formation energy 9 kcal/mol

---

K2MgAs2
Space group Cmmm (No. 65), 10 atoms in the conventional cell
Cell: a = 5.861 Å, b = 15.988 Å, c = 3.128 Å
K ×4 at 0.0000 0.8247 0.5000; neighbours 8 K at 3.13–4.91 Å, 6 As at 3.38–3.42 Å, 2 Mg at 4.05 Å
Mg ×2 at 0.5000 0.0000 0.5000; neighbours 4 As at 2.66 Å, 2 Mg at 3.13 Å, 4 K at 4.05 Å
As ×4 at 0.5000 0.8652 0.0000; neighbours 2 Mg at 2.66 Å, 6 K at 3.38–3.42 Å
Volume 146.5 Å³ per formula unit, formation energy -48 kcal/mol

---

LaAsO4
Space group I4_1/amd (No. 141), 24 atoms in the conventional cell, origin choice 2
Cell: a = 7.363 Å, c = 6.536 Å
La ×4 at 0.0000 0.2500 0.8750; neighbours 8 O at 2.45–2.56 Å
As ×4 at 0.0000 0.2500 0.3750; neighbours 4 O at 1.68 Å
O ×16 at 0.5000 0.9268 0.7115; neighbours 1 As at 1.68 Å, 2 La at 2.45–2.56 Å
Volume 88.6 Å³ per formula unit, formation energy -375 kcal/mol